## Crystal structures (computed, ±5 kJ/mol per atom)

### Er2RhPd
Space group Fm-3m (No. 225), 16 atoms in the conventional cell
Cell: a = 6.791 Å
Er ×8 at 0.7500 0.2500 0.7500; neighbours 4 Pd at 2.94 Å, 4 Rh at 2.94 Å, 6 Er at 3.40 Å
Pd ×4 at 0.5000 0.0000 0.0000; neighbours 8 Er at 2.94 Å, 6 Rh at 3.40 Å
Rh ×4 at 0.5000 0.0000 0.5000; neighbours 8 Er at 2.94 Å, 6 Pd at 3.40 Å
Volume 78.3 Å³ per formula unit, formation energy -360 kJ/mol

---

### Li6MnO3F2
Space group C2/c (No. 15), 48 atoms in the conventional cell
Cell: a = 9.765 Å, b = 4.950 Å, c = 9.580 Å, β = 92.97 °
Li ×8 at 0.8317 0.4401 0.7273; neighbours 2 F at 1.88–2.02 Å, 2 O at 1.91–1.97 Å
Li ×8 at 0.7705 0.0261 0.0096; neighbours 2 F at 1.89–2.01 Å, 2 O at 1.90 Å
Li ×8 at 0.5096 0.1740 0.4355; neighbours 3 O at 1.82–2.07 Å
Mn ×4 at 0.5000 0.3455 0.7500; neighbours 3 O at 1.97–2.07 Å, 2 F at 2.35 Å
O ×8 at 0.8875 0.3111 0.0798; neighbours 5 Li at 1.87–2.07 Å, 1 Mn at 2.07 Å
O ×4 at 0.0000 0.7561 0.2500; neighbours 4 Li at 1.82–1.91 Å, 1 Mn at 1.97 Å
F ×8 at 0.8034 0.2667 0.3699; neighbours 4 Li at 1.88–2.02 Å, 1 Mn at 2.35 Å
Volume 115.6 Å³ per formula unit, formation energy -2691 kJ/mol

---

### YCoSn
Space group Pnma (No. 62), 12 atoms in the conventional cell
Cell: a = 7.182 Å, b = 4.490 Å, c = 7.463 Å
Y ×4 at 0.9854 0.7500 0.2027; neighbours 6 Co at 2.97–3.55 Å, 6 Sn at 3.10–3.29 Å, 6 Y at 3.66–4.49 Å
Co ×4 at 0.1599 0.7500 0.5639; neighbours 4 Sn at 2.59–2.66 Å, 6 Y at 2.97–3.55 Å, 2 Co at 3.35 Å
Sn ×4 at 0.7935 0.7500 0.6034; neighbours 4 Co at 2.59–2.66 Å, 6 Y at 3.10–3.29 Å
Volume 60.2 Å³ per formula unit, formation energy -185 kJ/mol

---

### MgVO2
Space group C2/m (No. 12), 32 atoms in the conventional cell
Cell: a = 15.286 Å, b = 2.775 Å, c = 10.568 Å, β = 132.17 °
Mg ×4 at 0.3955 0.5000 0.2545; neighbours 5 O at 1.98–2.04 Å
Mg ×4 at 0.3145 0.0000 0.4547; neighbours 5 O at 1.92–2.22 Å
V ×4 at 0.8454 0.5000 0.8902; neighbours 5 O at 1.98–2.17 Å, 4 V at 2.77–2.79 Å
V ×4 at 0.5464 0.5000 0.2025; neighbours 5 O at 1.92–2.19 Å, 4 V at 2.77–2.79 Å
O ×4 at 0.6230 0.5000 0.9495; neighbours 3 V at 1.92–1.98 Å, 1 Mg at 1.98 Å
O ×4 at 0.8104 0.5000 0.6604; neighbours 3 Mg at 1.98–2.22 Å, 3 V at 2.11–2.14 Å
O ×4 at 0.6985 0.0000 0.7423; neighbours 3 Mg at 1.95–2.01 Å, 2 V at 2.17 Å
O ×4 at 0.5225 0.0000 0.3379; neighbours 3 Mg at 1.92–2.04 Å, 2 V at 2.19 Å
Volume 41.5 Å³ per formula unit, formation energy -907 kJ/mol

---

### Nb2Se3
Space group P3m1 (No. 156), 5 atoms in the conventional cell
Cell: a = 3.408 Å, c = 9.798 Å
Nb ×1 at 0.0000 0.0000 0.4459; neighbours 6 Se at 2.58–2.66 Å
Nb ×1 at 0.0000 0.0000 0.8016; neighbours 6 Se at 2.59 Å
Se ×1 at 0.6667 0.3333 0.6288; neighbours 6 Nb at 2.60–2.66 Å
Se ×1 at 0.3333 0.6667 0.2754; neighbours 3 Nb at 2.58 Å
Se ×1 at 0.6667 0.3333 0.9732; neighbours 3 Nb at 2.59 Å
Volume 98.6 Å³ per formula unit, formation energy -461 kJ/mol

---

### LuI3O10
Space group C2/c (No. 15), 112 atoms in the conventional cell
Cell: a = 27.383 Å, b = 5.603 Å, c = 11.763 Å, β = 100.29 °
Lu ×8 at 0.0848 0.2091 0.9182; neighbours 7 O at 2.20–2.51 Å
I ×8 at 0.2138 0.1987 0.8445; neighbours 3 O at 1.80–1.83 Å
I ×8 at 0.1671 0.7409 0.0515; neighbours 3 O at 1.80–1.83 Å
I ×8 at 0.0878 0.7035 0.7245; neighbours 3 O at 1.80 Å
O ×8 at 0.1554 0.0663 0.8680; neighbours 1 I at 1.83 Å, 1 Lu at 2.27 Å
O ×8 at 0.2193 0.0325 0.7155; neighbours 1 I at 1.81 Å
O ×8 at 0.2548 0.0225 0.9490; neighbours 1 I at 1.80 Å
O ×8 at 0.1344 0.5354 0.9426; neighbours 1 I at 1.83 Å, 1 Lu at 2.27 Å
O ×8 at 0.1168 0.9493 0.0576; neighbours 1 I at 1.82 Å, 1 Lu at 2.25 Å
O ×8 at 0.1601 0.5669 0.1762; neighbours 1 I at 1.80 Å
O ×8 at 0.0544 0.6965 0.5768; neighbours 1 I at 1.81 Å, 1 Lu at 2.24 Å
O ×8 at 0.0545 0.9241 0.7926; neighbours 1 I at 1.81 Å, 1 Lu at 2.23 Å
O ×8 at 0.0586 0.4394 0.7680; neighbours 1 I at 1.80 Å, 1 Lu at 2.20 Å
O ×8 at 0.4925 0.6875 0.9045; neighbours 1 Lu at 2.51 Å
Volume 222.0 Å³ per formula unit, formation energy -1101 kJ/mol

---

## Crystal structures (±0.03 eV per atom)

Li32Mn5Cr11O48
Space group P1 (No. 1), 96 atoms in the conventional cell
Cell: a = 4.897 Å, b = 4.922 Å, c = 37.659 Å, α = 91.18 °, β = 90.69 °, γ = 119.53 °
Li: neighbours 6 O at 1.99–2.22 Å
Mn: neighbours 6 O at 1.88–1.92 Å
Cr: neighbours 6 O at 1.83–1.96 Å
O: neighbours 1 to 2 Cr at 1.83–1.96 Å, 0 to 1 Mn at 1.88–1.92 Å, 4 Li at 1.99–2.22 Å
Volume 789.3 Å³ per formula unit, formation energy -213.64 eV per formula unit

TiTeSe
Space group P3m1 (No. 156), 3 atoms in the conventional cell
Cell: a = 3.623 Å, c = 6.326 Å
Ti ×1 at 0.0000 0.0000 0.0215; neighbours 3 Se at 2.53 Å, 3 Te at 2.78 Å
Te ×1 at 0.6667 0.3333 0.7319; neighbours 3 Ti at 2.78 Å
Se ×1 at 0.3333 0.6667 0.2466; neighbours 3 Ti at 2.53 Å
Volume 71.9 Å³ per formula unit, formation energy -3.08 eV per formula unit
Same arrangement of atoms: KPbN